Crystal structure (computed, machine-learned potential, ±0.03 eV per atom)

### K2V2O5
Space group Cc (No. 9), 36 atoms in the conventional cell
Cell: a = 15.297 Å, b = 6.286 Å, c = 5.832 Å, β = 112.00 °
K ×4 at 0.1290 0.7945 0.3965
K ×4 at 0.8697 0.2541 0.6404
V ×4 at 0.7532 0.1833 0.0473
V ×4 at 0.9961 0.6760 0.7647
O ×4 at 0.7654 0.5788 0.6799
O ×4 at 0.2400 0.5267 0.7570
O ×4 at 0.1091 0.7743 0.8737
O ×4 at 0.8994 0.1532 0.1677
O ×4 at 0.9880 0.5028 0.0087
Volume 130.0 Å³ per formula unit, formation energy -20.90 eV per formula unit